# Crystal structures (computed, from a machine-learned potential, ±0.7 kcal/mol per atom)

### KSO2F
Space group P2_1 (No. 4), 10 atoms in the conventional cell
Cell: a = 4.665 Å, b = 5.492 Å, c = 6.746 Å, β = 107.15 °
K ×2 at 0.6493 0.2494 0.7850
S ×2 at 0.0539 0.7275 0.6643
O ×2 at 0.8287 0.0355 0.1830
O ×2 at 0.7298 0.7586 0.6239
F ×2 at 0.1763 0.9791 0.8221
Volume 82.6 Å³ per formula unit, formation energy -226 kcal/mol

### K3SO4F
Space group I4/mcm (No. 140), 36 atoms in the conventional cell
Cell: a = 7.164 Å, c = 10.830 Å
K ×8 at 0.6891 0.1891 0.5000
K ×4 at 0.0000 0.0000 0.2500
S ×4 at 0.5000 0.0000 0.2500
O ×16 at 0.1183 0.3817 0.1704
F ×4 at 0.5000 0.5000 0.5000
Volume 139.0 Å³ per formula unit, formation energy -483 kcal/mol

* * *

# Crystal structure (±3 kJ/mol per atom)

K2SbSO4F3
Space group P2_12_12_1 (No. 19), 44 atoms in the conventional cell
Cell: a = 5.599 Å, b = 8.944 Å, c = 13.944 Å
K ×4; neighbours 6 F at 2.65–3.05 Å, 4 O at 2.83–3.16 Å
K ×4; neighbours 4 O at 2.63–2.88 Å, 3 F at 2.65–2.75 Å
Sb ×4; neighbours 3 F at 1.94–2.00 Å, 2 O at 2.34–2.36 Å
S ×4; neighbours 4 O at 1.45–1.50 Å
O ×4; neighbours 1 S at 1.45 Å, 3 K at 2.63–3.16 Å
O ×4; neighbours 1 S at 1.50 Å, 1 Sb at 2.34 Å, 1 K at 2.81 Å
O ×4; neighbours 1 S at 1.50 Å, 1 Sb at 2.36 Å, 1 K at 2.83 Å
O ×4; neighbours 1 S at 1.46 Å, 3 K at 2.76–2.88 Å
F ×4; neighbours 1 Sb at 2.00 Å, 3 K at 2.71–3.05 Å
F ×4; neighbours 1 Sb at 1.94 Å, 3 K at 2.65–2.79 Å
F ×4; neighbours 1 Sb at 1.99 Å, 3 K at 2.72–2.75 Å
Volume 174.6 Å³ per formula unit, formation energy -2409 kJ/mol